# Crystal structures (calculated, ±0.03 eV/atom)

LiNi3O4
Space group Cmmm (No. 65), 16 atoms in the conventional cell
Cell: a = 5.846 Å, b = 8.281 Å, c = 2.862 Å
Li ×2; neighbours 6 O at 2.06–2.17 Å
Ni ×2; neighbours 6 O at 1.93–2.08 Å
Ni ×4; neighbours 6 O at 2.05–2.08 Å
O ×4; neighbours 4 Ni at 1.93–2.08 Å, 2 Li at 2.17 Å
O ×4; neighbours 5 Ni at 2.05–2.08 Å, 1 Li at 2.06 Å
Volume 69.3 Å³ per formula unit, formation energy -1.392 eV/atom

---

LiNi2O4
Space group P4_332 (No. 212), 56 atoms in the conventional cell
Cell: a = 8.023 Å
Li ×8; neighbours 4 O at 1.91–1.93 Å
Ni ×12; neighbours 6 O at 1.86–1.88 Å
Ni ×4; neighbours 6 O at 2.03 Å
O ×24; neighbours 3 Ni at 1.86–2.03 Å, 1 Li at 1.93 Å
O ×8; neighbours 3 Ni at 1.88 Å, 1 Li at 1.91 Å
Volume 64.6 Å³ per formula unit, formation energy -1.305 eV/atom

---

# Crystal structures (±0.7 kcal/mol per atom)

Li9Ni10O20
Space group P-1 (No. 2), 39 atoms in the conventional cell
Cell: a = 6.338 Å, b = 7.495 Å, c = 7.502 Å, α = 67.80 °, β = 88.70 °, γ = 88.83 °
Li ×2 at 0.6924 0.3108 0.8108
Li ×2 at 0.2032 0.7917 0.8047
Li ×2 at 0.4011 0.5950 0.6072
Li ×2 at 0.8962 0.1042 0.6013
Li ×1 at 0.0000 0.0000 0.0000
Ni ×2 at 0.5990 0.9001 0.8992
Ni ×2 at 0.1025 0.4004 0.8997
Ni ×2 at 0.7994 0.7000 0.7003
Ni ×1 at 0.0000 0.5000 0.5000
Ni ×2 at 0.2983 0.1977 0.7003
Ni ×1 at 0.5000 0.0000 0.5000
O ×2 at 0.3210 0.9538 0.9543
O ×2 at 0.8770 0.8463 0.8426
O ×2 at 0.8258 0.4558 0.9522
O ×2 at 0.5159 0.7792 0.7286
O ×2 at 0.3791 0.3391 0.8433
O ×2 at 0.0816 0.6441 0.6455
O ×2 at 0.5795 0.1461 0.6412
O ×2 at 0.7789 0.9493 0.4437
O ×2 at 0.0184 0.2534 0.7556
O ×2 at 0.7207 0.5561 0.5562
Volume 329.8 Å³ per formula unit, formation energy -1349 kcal/mol

Li5NiO4
Space group Aea2 (No. 41), 40 atoms in the conventional cell
Cell: a = 4.694 Å, b = 8.553 Å, c = 9.274 Å
Li ×4 at 0.0000 0.0000 0.5184
Li ×8 at 0.9739 0.7950 0.7540
Li ×8 at 0.0506 0.2145 0.0009
Ni ×4 at 0.5000 0.0000 0.7442
O ×8 at 0.7705 0.6293 0.6319
O ×8 at 0.3318 0.1393 0.8739
Volume 93.1 Å³ per formula unit, formation energy -414 kcal/mol

Li3Ni4O8
Space group C2/m (No. 12), 30 atoms in the conventional cell
Cell: a = 9.987 Å, b = 5.598 Å, c = 5.575 Å, β = 123.39 °
Li ×2 at 0.0000 0.5000 0.0000
Li ×4 at 0.2500 0.2500 0.5000
Ni ×4 at 0.2500 0.2500 0.0000
Ni ×2 at 0.0000 0.0000 0.5000
Ni ×2 at 0.0000 0.0000 0.0000
O ×4 at 0.7768 0.0000 0.7926
O ×4 at 0.2482 0.5000 0.2205
O ×8 at 0.0006 0.2238 0.7528
Volume 130.1 Å³ per formula unit, formation energy -491 kcal/mol

LiNiO2
Space group P1 (No. 1), 12 atoms in the conventional cell
Cell: a = 4.920 Å, b = 4.929 Å, c = 4.959 Å, α = 71.05 °, β = 80.02 °, γ = 61.03 °
Li ×1 at 0.0148 0.9843 0.0046
Li ×1 at 0.3317 0.3381 0.9990
Li ×1 at 0.6575 0.6751 0.9969
Ni ×1 at 0.6651 0.1648 0.4993
Ni ×1 at 0.3318 0.8320 0.5004
Ni ×1 at 0.0006 0.5015 0.5000
O ×1 at 0.0060 0.2130 0.2818
O ×1 at 0.6464 0.9239 0.2770
O ×1 at 0.3365 0.5997 0.2682
O ×1 at 0.3496 0.0753 0.7190
O ×1 at 0.6395 0.4363 0.7168
O ×1 at 0.0203 0.7561 0.7368
Volume 33.2 Å³ per formula unit, formation energy -144 kcal/mol